# Li2ETi3O8 (P2_13), E = Mn, Fe, Co, Ni and Zn (computed, ±0.03 eV/atom)

compound,a (Å),volume per formula unit (Å³),E–O distance (Å),formation energy (eV/atom)
Li2MnTi3O8,8.402,148.3,2.01,-2.965
Li2FeTi3O8,8.357,145.9,1.98,-2.860
Li2CoTi3O8,8.330,144.5,1.96,-2.844
Li2NiTi3O8,8.325,144.3,1.95,-2.800
Li2ZnTi3O8,8.325,144.3,1.96,-2.932

# Average voltages against Li, lowest structures at 0 K (±0.13 V)

composition without Li  step                    Li per unit of it  voltage against Li metal (V)
Ti5O12                  Li4Ti5O12 to Li7Ti5O12  4 to 7             1.59

# Li6Ti2O7 polymorphs (±10 kJ/mol)

a) C2/c, 133.4 Å³ per formula unit, relative energy 0.0 kJ/mol
   Li: 5 O at 1.93–2.17 Å
   Ti: 6 O at 1.83–2.13 Å
   O: 1 to 2 Ti at 1.83–2.13 Å, 4 to 5 Li at 1.93–2.17 Å

b) P4_2/mnm, 143.6 Å³ per formula unit, relative energy 112.8 kJ/mol
   Li: 5 O at 1.87–2.23 Å
   Ti: 6 O at 1.80–2.13 Å
   O: 4 to 5 Li at 1.87–2.23 Å, 1 to 2 Ti at 1.80–2.13 Å

c) C2/m, 133.1 Å³ per formula unit, relative energy 7.4 kJ/mol
   Li: 5 O at 1.91–2.17 Å
   Ti: 6 O at 1.83–2.08 Å
   O: 4 to 5 Li at 1.91–2.17 Å, 1 to 2 Ti at 1.83–2.08 Å

d) P2_1, 162.6 Å³ per formula unit, relative energy 142.7 kJ/mol
   Li: 3 to 5 O at 1.84–2.38 Å
   Ti: 4 O at 1.77–1.90 Å
   O: 1 to 2 Ti at 1.77–1.90 Å, 2 to 4 Li at 1.84–2.38 Å